## Relaxed crystal structures (computed, machine-learned potential, ±0.03 eV per atom)

Li8Ni7MnP12O48
Space group P1 (No. 1), 76 atoms in the conventional cell
Cell: a = 8.006 Å, b = 8.255 Å, c = 11.737 Å, α = 89.89 °, β = 87.88 °, γ = 89.96 °
Li: neighbours 4 to 6 O at 1.86–2.48 Å
Mn: neighbours 6 O at 1.82–1.90 Å
Ni: neighbours 6 O at 1.82–2.32 Å
P: neighbours 4 O at 1.50–1.57 Å
O: neighbours 1 P at 1.50–1.57 Å, 0 to 1 Ni at 1.82–2.32 Å, 0 to 2 Li at 1.86–2.48 Å, 0 to 1 Mn at 1.82–1.90 Å
Volume 775.2 Å³ per formula unit, formation energy -154.78 eV per formula unit

Li6NiMn3P6O24
Space group P1 (No. 1), 40 atoms in the conventional cell
Cell: a = 8.307 Å, b = 8.329 Å, c = 8.452 Å, α = 61.28 °, β = 88.54 °, γ = 60.10 °
Li ×1 at 0.9395 0.0310 0.9562; neighbours 4 O at 2.16–2.26 Å
Li ×1 at 0.2351 0.9205 0.6730; neighbours 4 O at 1.99–2.12 Å
Li ×1 at 0.7195 0.7590 0.5634; neighbours 4 O at 1.90–2.09 Å
Li ×1 at 0.7573 0.0961 0.3248; neighbours 4 O at 1.92–2.00 Å
Li ×1 at 0.3517 0.9337 0.1515; neighbours 4 O at 1.95–2.10 Å
Li ×1 at 0.1465 0.4407 0.3372; neighbours 4 O at 1.88–2.13 Å
Mn ×1 at 0.8533 0.3006 0.5579; neighbours 6 O at 1.88–2.22 Å
Mn ×1 at 0.6262 0.7281 0.9291; neighbours 6 O at 1.86–1.91 Å
Mn ×1 at 0.3578 0.3020 0.0647; neighbours 6 O at 1.88–2.22 Å
Ni ×1 at 0.1457 0.7166 0.4465; neighbours 5 O at 2.01–2.08 Å
P ×1 at 0.9442 0.8036 0.7518; neighbours 4 O at 1.48–1.56 Å
P ×1 at 0.5422 0.5005 0.7637; neighbours 4 O at 1.52–1.57 Å
P ×1 at 0.2501 0.2137 0.7531; neighbours 4 O at 1.51–1.58 Å
P ×1 at 0.7520 0.7855 0.2499; neighbours 4 O at 1.52–1.55 Å
P ×1 at 0.4559 0.5144 0.2365; neighbours 4 O at 1.52–1.55 Å
P ×1 at 0.0251 0.2304 0.2379; neighbours 4 O at 1.51–1.57 Å
O ×1 at 0.8646 0.4586 0.0806; neighbours 1 P at 1.51 Å, 1 Mn at 1.88 Å
O ×1 at 0.6262 0.7992 0.1080; neighbours 1 P at 1.54 Å, 1 Mn at 1.87 Å, 1 Li at 2.10 Å
O ×1 at 0.9736 0.9852 0.7236; neighbours 1 P at 1.56 Å, 1 Mn at 1.94 Å, 2 Li at 2.05–2.16 Å
O ×1 at 0.4565 0.6511 0.0316; neighbours 1 P at 1.55 Å, 1 Mn at 1.86 Å
O ×1 at 0.7467 0.8652 0.7918; neighbours 1 P at 1.54 Å, 1 Mn at 1.86 Å
O ×1 at 0.9264 0.8084 0.5688; neighbours 1 P at 1.54 Å, 2 Li at 1.96–2.00 Å, 1 Ni at 2.06 Å
O ×1 at 0.6828 0.3408 0.7099; neighbours 1 P at 1.53 Å, 1 Mn at 1.90 Å, 1 Li at 2.26 Å
O ×1 at 0.6261 0.6325 0.7643; neighbours 1 P at 1.57 Å, 1 Li at 1.90 Å, 1 Mn at 1.91 Å
O ×1 at 0.3941 0.0002 0.7519; neighbours 1 P at 1.58 Å, 1 Mn at 1.90 Å, 1 Li at 1.99 Å
O ×1 at 0.7946 0.5875 0.4452; neighbours 1 P at 1.55 Å, 1 Mn at 1.88 Å, 1 Li at 1.97 Å
O ×1 at 0.9372 0.7663 0.2060; neighbours 1 P at 1.52 Å, 2 Li at 2.03–2.21 Å
O ×1 at 0.6612 0.3388 0.3652; neighbours 1 P at 1.52 Å, 1 Li at 1.97 Å, 1 Mn at 2.10 Å
O ×1 at 0.3389 0.6750 0.6302; neighbours 1 P at 1.52 Å, 1 Li at 2.00 Å, 1 Ni at 2.04 Å
O ×1 at 0.0706 0.2091 0.7856; neighbours 1 P at 1.53 Å, 1 Mn at 2.22 Å, 1 Li at 2.22 Å
O ×1 at 0.2144 0.4079 0.5659; neighbours 1 P at 1.51 Å, 1 Li at 1.88 Å, 1 Ni at 2.01 Å
O ×1 at 0.6254 0.9798 0.2718; neighbours 1 P at 1.53 Å, 2 Li at 1.96–2.09 Å, 1 Mn at 2.22 Å
O ×1 at 0.3627 0.3943 0.2347; neighbours 1 P at 1.55 Å, 1 Li at 1.92 Å, 1 Mn at 1.94 Å
O ×1 at 0.3311 0.6817 0.2876; neighbours 1 P at 1.52 Å, 1 Li at 1.95 Å, 1 Ni at 2.02 Å
O ×1 at 0.0446 0.2309 0.4219; neighbours 1 P at 1.57 Å, 1 Mn at 1.95 Å, 2 Li at 2.12 Å
O ×1 at 0.2249 0.1662 0.2052; neighbours 1 P at 1.53 Å, 1 Mn at 1.95 Å, 1 Li at 1.96 Å
O ×1 at 0.5465 0.3520 0.9633; neighbours 1 P at 1.53 Å, 1 Mn at 1.90 Å
O ×1 at 0.9930 0.0565 0.2624; neighbours 1 P at 1.52 Å, 1 Li at 1.92 Å, 1 Ni at 2.08 Å
O ×1 at 0.3465 0.1945 0.9172; neighbours 1 P at 1.52 Å, 1 Mn at 1.88 Å, 1 Li at 2.10 Å
O ×1 at 0.1092 0.5911 0.9102; neighbours 1 P at 1.48 Å, 1 Mn at 1.98 Å
Volume 426.6 Å³ per formula unit, formation energy -95.91 eV per formula unit

Li4NiMn5P6O24
Space group P1 (No. 1), 40 atoms in the conventional cell
Cell: a = 8.166 Å, b = 8.450 Å, c = 8.494 Å, α = 60.73 °, β = 64.36 °, γ = 62.38 °
Li ×1 at 0.2705 0.2300 0.8980; neighbours 5 O at 2.01–2.39 Å
Li ×1 at 0.6991 0.7901 0.1139; neighbours 5 O at 1.96–2.25 Å
Li ×1 at 0.8251 0.3283 0.7380; neighbours 4 O at 1.93–2.32 Å
Li ×1 at 0.8350 0.0849 0.3748; neighbours 4 O at 1.99–2.08 Å
Mn ×1 at 0.0250 0.9081 0.0353; neighbours 6 O at 2.09–2.50 Å
Mn ×1 at 0.0617 0.6474 0.6414; neighbours 6 O at 1.86–2.21 Å
Mn ×1 at 0.5125 0.4889 0.4592; neighbours 5 O at 2.15–2.32 Å
Mn ×1 at 0.4563 0.8524 0.8498; neighbours 6 O at 1.89–2.39 Å
Mn ×1 at 0.9689 0.3734 0.3240; neighbours 6 O at 2.02–2.44 Å
Ni ×1 at 0.5315 0.1675 0.1590; neighbours 5 O at 1.97–2.18 Å
P ×1 at 0.2535 0.9420 0.2621; neighbours 4 O at 1.51–1.55 Å
P ×1 at 0.2194 0.5667 0.9570; neighbours 4 O at 1.52–1.55 Å
P ×1 at 0.2591 0.2335 0.5661; neighbours 4 O at 1.51–1.56 Å
P ×1 at 0.7430 0.7594 0.4481; neighbours 4 O at 1.49–1.58 Å
P ×1 at 0.7568 0.4612 0.0257; neighbours 4 O at 1.52–1.55 Å
P ×1 at 0.7373 0.0568 0.7420; neighbours 4 O at 1.51–1.54 Å
O ×1 at 0.0130 0.6221 0.0824; neighbours 1 P at 1.55 Å, 2 Mn at 2.15–2.29 Å, 1 Li at 2.25 Å
O ×1 at 0.0615 0.3051 0.5412; neighbours 1 P at 1.51 Å, 1 Li at 1.93 Å, 1 Mn at 2.02 Å
O ×1 at 0.0898 0.0881 0.3419; neighbours 1 P at 1.51 Å, 1 Li at 1.99 Å, 1 Mn at 2.09 Å
O ×1 at 0.2110 0.9725 0.0861; neighbours 1 P at 1.55 Å, 2 Mn at 2.09–2.39 Å, 1 Li at 2.11 Å
O ×1 at 0.4499 0.9584 0.2085; neighbours 1 P at 1.52 Å, 1 Li at 1.96 Å, 1 Ni at 1.97 Å
O ×1 at 0.2641 0.7336 0.4010; neighbours 1 P at 1.55 Å, 2 Mn at 2.04–2.15 Å
O ×1 at 0.3102 0.6793 0.9736; neighbours 1 P at 1.53 Å, 2 Mn at 1.92–2.28 Å
O ×1 at 0.2217 0.6400 0.7517; neighbours 1 P at 1.53 Å, 1 Mn at 1.87 Å
O ×1 at 0.5808 0.7964 0.6115; neighbours 1 P at 1.49 Å, 1 Mn at 2.02 Å
O ×1 at 0.2809 0.3717 0.6232; neighbours 1 P at 1.56 Å, 1 Li at 2.02 Å, 2 Mn at 2.15–2.21 Å
O ×1 at 0.7708 0.9460 0.2741; neighbours 1 P at 1.58 Å, 1 Li at 2.08 Å, 1 Ni at 2.18 Å, 1 Mn at 2.21 Å
O ×1 at 0.6316 0.6726 0.9999; neighbours 1 P at 1.55 Å, 1 Mn at 1.91 Å, 1 Li at 2.03 Å
O ×1 at 0.3141 0.3506 0.0281; neighbours 1 P at 1.52 Å, 1 Li at 2.04 Å, 1 Ni at 2.06 Å
O ×1 at 0.2550 0.0450 0.7416; neighbours 1 P at 1.56 Å, 2 Mn at 1.89–2.50 Å
O ×1 at 0.7169 0.6311 0.3846; neighbours 1 P at 1.55 Å, 1 Li at 2.05 Å, 2 Mn at 2.20–2.29 Å
O ×1 at 0.4233 0.2141 0.3958; neighbours 1 P at 1.51 Å, 1 Ni at 1.97 Å
O ×1 at 0.7577 0.3699 0.2339; neighbours 1 P at 1.55 Å, 1 Li at 2.01 Å, 2 Mn at 2.19–2.32 Å
O ×1 at 0.6804 0.3534 0.9871; neighbours 1 P at 1.52 Å, 1 Li at 1.99 Å, 1 Ni at 2.02 Å
O ×1 at 0.7234 0.2639 0.6041; neighbours 1 P at 1.54 Å, 1 Li at 2.03 Å, 2 Mn at 2.15–2.44 Å
O ×1 at 0.5313 0.0490 0.8209; neighbours 1 P at 1.54 Å, 1 Mn at 1.90 Å, 1 Li at 2.01 Å
O ×1 at 0.8046 0.0214 0.9034; neighbours 1 P at 1.54 Å, 1 Mn at 2.12 Å, 2 Li at 2.14–2.32 Å
O ×1 at 0.8607 0.9129 0.6453; neighbours 1 P at 1.51 Å, 1 Li at 2.08 Å, 1 Mn at 2.08 Å
O ×1 at 0.9355 0.6562 0.4986; neighbours 1 P at 1.54 Å, 1 Mn at 1.86 Å
O ×1 at 0.9569 0.4562 0.8900; neighbours 1 P at 1.53 Å, 1 Mn at 2.05 Å, 1 Li at 2.39 Å
Volume 436.6 Å³ per formula unit, formation energy -96.70 eV per formula unit

Li2NiMnP2O8
Space group P2_1/m (No. 11), 28 atoms in the conventional cell
Cell: a = 4.680 Å, b = 5.940 Å, c = 10.194 Å, β = 90.03 °
Li ×2 at 0.0000 0.0000 0.0000; neighbours 6 O at 2.09–2.12 Å
Li ×2 at 0.5000 0.0000 0.5000; neighbours 6 O at 2.07–2.22 Å
Mn ×2 at 0.9798 0.2500 0.2760; neighbours 6 O at 2.10–2.23 Å
Ni ×2 at 0.5212 0.2500 0.7797; neighbours 6 O at 2.02–2.14 Å
P ×2 at 0.5816 0.7500 0.9128; neighbours 4 O at 1.52–1.56 Å
P ×2 at 0.0916 0.2500 0.5982; neighbours 4 O at 1.52–1.55 Å
O ×2 at 0.2917 0.2500 0.9479; neighbours 1 P at 1.54 Å, 1 Ni at 2.02 Å, 2 Li at 2.09 Å
O ×2 at 0.2579 0.7500 0.9098; neighbours 1 P at 1.52 Å, 2 Li at 2.12 Å, 1 Mn at 2.20 Å
O ×2 at 0.7669 0.2500 0.6051; neighbours 1 P at 1.52 Å, 1 Ni at 2.12 Å, 2 Li at 2.22 Å
O ×2 at 0.7936 0.7500 0.5428; neighbours 1 P at 1.54 Å, 2 Li at 2.07 Å, 1 Mn at 2.13 Å
O ×4 at 0.7156 0.9562 0.8413; neighbours 1 P at 1.56 Å, 1 Ni at 2.07 Å, 1 Li at 2.11 Å, 1 Mn at 2.23 Å
O ×4 at 0.2333 0.4540 0.6675; neighbours 1 P at 1.55 Å, 1 Mn at 2.10 Å, 1 Li at 2.13 Å, 1 Ni at 2.14 Å
Volume 141.7 Å³ per formula unit, formation energy -34.21 eV per formula unit

Li4Ni3Mn3P6O24
Space group P1 (No. 1), 40 atoms in the conventional cell
Cell: a = 8.179 Å, b = 8.371 Å, c = 8.379 Å, α = 60.22 °, β = 61.72 °, γ = 88.09 °
Li ×1 at 0.7733 0.6258 0.1128; neighbours 6 O at 1.95–2.42 Å
Li ×1 at 0.1829 0.3963 0.8754; neighbours 4 O at 1.92–2.09 Å
Li ×1 at 0.2259 0.0995 0.5018; neighbours 4 O at 1.95–2.03 Å
Li ×1 at 0.3720 0.7791 0.0747; neighbours 5 O at 1.92–2.48 Å
Mn ×1 at 0.9438 0.9556 0.1188; neighbours 5 O at 2.10–2.35 Å
Mn ×1 at 0.4429 0.1479 0.7111; neighbours 6 O at 1.81–2.01 Å
Mn ×1 at 0.5172 0.4839 0.9733; neighbours 6 O at 2.06–2.59 Å
Ni ×1 at 0.9544 0.6739 0.6732; neighbours 5 O at 2.02–2.09 Å
Ni ×1 at 0.5444 0.8540 0.2980; neighbours 6 O at 1.95–2.20 Å
Ni ×1 at 0.0528 0.3475 0.3005; neighbours 5 O at 1.95–2.16 Å
P ×1 at 0.7273 0.5297 0.5251; neighbours 4 O at 1.51–1.56 Å
P ×1 at 0.7421 0.2413 0.2292; neighbours 4 O at 1.52–1.55 Å
P ×1 at 0.7733 0.9617 0.7955; neighbours 4 O at 1.51–1.55 Å
P ×1 at 0.2237 0.0389 0.1992; neighbours 4 O at 1.49–1.59 Å
P ×1 at 0.2527 0.7658 0.7804; neighbours 4 O at 1.51–1.58 Å
P ×1 at 0.2912 0.4706 0.4604; neighbours 4 O at 1.51–1.58 Å
O ×1 at 0.9532 0.2985 0.1536; neighbours 1 P at 1.53 Å, 1 Li at 1.92 Å, 1 Ni at 1.95 Å
O ×1 at 0.9562 0.1091 0.5914; neighbours 1 P at 1.51 Å, 1 Li at 1.98 Å, 1 Ni at 2.00 Å
O ×1 at 0.8789 0.5101 0.3455; neighbours 1 P at 1.51 Å, 1 Ni at 1.97 Å, 1 Li at 2.27 Å
O ×1 at 0.7071 0.7327 0.4170; neighbours 1 P at 1.53 Å, 1 Ni at 1.99 Å, 1 Mn at 2.12 Å
O ×1 at 0.5312 0.3811 0.6542; neighbours 1 P at 1.56 Å, 1 Mn at 1.84 Å
O ×1 at 0.7644 0.4990 0.7007; neighbours 1 P at 1.54 Å, 1 Ni at 2.02 Å, 1 Mn at 2.16 Å
O ×1 at 0.7273 0.0990 0.1714; neighbours 1 P at 1.52 Å, 1 Ni at 2.03 Å, 1 Mn at 2.10 Å
O ×1 at 0.6754 0.4124 0.1195; neighbours 1 P at 1.52 Å, 1 Li at 1.95 Å, 1 Mn at 2.06 Å
O ×1 at 0.3606 0.9171 0.2052; neighbours 1 P at 1.49 Å, 1 Li at 1.92 Å, 1 Ni at 1.95 Å
O ×1 at 0.7296 0.7760 0.8080; neighbours 1 P at 1.55 Å, 1 Ni at 2.07 Å, 1 Mn at 2.36 Å, 1 Li at 2.42 Å
O ×1 at 0.2263 0.1230 0.9805; neighbours 1 P at 1.59 Å, 2 Mn at 2.01–2.17 Å, 1 Li at 2.09 Å
O ×1 at 0.3662 0.8911 0.5365; neighbours 1 P at 1.51 Å, 1 Ni at 2.01 Å, 1 Li at 2.03 Å
O ×1 at 0.6231 0.1481 0.4772; neighbours 1 P at 1.55 Å, 1 Mn at 1.81 Å
O ×1 at 0.7887 0.9059 0.9929; neighbours 1 P at 1.55 Å, 1 Li at 2.02 Å, 1 Mn at 2.15 Å, 1 Ni at 2.20 Å
O ×1 at 0.2754 0.2099 0.2064; neighbours 1 P at 1.54 Å, 1 Li at 1.99 Å, 1 Ni at 2.16 Å, 1 Mn at 2.28 Å
O ×1 at 0.5914 0.0365 0.8293; neighbours 1 P at 1.55 Å, 1 Mn at 1.86 Å, 1 Li at 2.11 Å
O ×1 at 0.3169 0.5858 0.8817; neighbours 1 P at 1.54 Å, 1 Li at 1.99 Å, 1 Mn at 2.11 Å
O ×1 at 0.2730 0.8895 0.8674; neighbours 1 P at 1.58 Å, 1 Mn at 2.00 Å, 1 Li at 2.05 Å
O ×1 at 0.2452 0.4951 0.2917; neighbours 1 P at 1.55 Å, 1 Ni at 1.98 Å, 1 Li at 2.03 Å, 1 Mn at 2.59 Å
O ×1 at 0.4876 0.6070 0.3250; neighbours 1 P at 1.51 Å, 1 Ni at 2.01 Å, 2 Li at 2.11–2.48 Å
O ×1 at 0.2964 0.2556 0.5826; neighbours 1 P at 1.58 Å, 1 Mn at 1.90 Å, 1 Li at 1.95 Å
O ×1 at 0.1433 0.5048 0.6306; neighbours 1 P at 1.53 Å, 1 Li at 1.97 Å, 1 Ni at 2.09 Å
O ×1 at 0.0199 0.9096 0.3742; neighbours 1 P at 1.53 Å, 1 Ni at 2.08 Å, 1 Mn at 2.35 Å
O ×1 at 0.0427 0.7085 0.8511; neighbours 1 P at 1.53 Å, 1 Li at 2.04 Å, 1 Ni at 2.07 Å
Volume 422.8 Å³ per formula unit, formation energy -91.55 eV per formula unit

Li4Ni3Mn3P6O24
Space group P1 (No. 1), 40 atoms in the conventional cell
Cell: a = 8.122 Å, b = 8.328 Å, c = 8.333 Å, α = 62.85 °, β = 64.63 °, γ = 64.64 °
Li ×1 at 0.7486 0.1376 0.3675; neighbours 4 O at 1.93–2.09 Å
Li ×1 at 0.2375 0.8474 0.6626; neighbours 5 O at 2.04–2.46 Å
Li ×1 at 0.6530 0.2448 0.8560; neighbours 5 O at 2.07–2.45 Å
Li ×1 at 0.8570 0.6534 0.2352; neighbours 5 O at 2.08–2.39 Å
Mn ×1 at 0.3588 0.3539 0.3522; neighbours 6 O at 1.86–2.15 Å
Mn ×1 at 0.1422 0.1480 0.1491; neighbours 6 O at 1.85–2.11 Å
Mn ×1 at 0.6524 0.6578 0.6524; neighbours 6 O at 2.05–2.29 Å
Ni ×1 at 0.0080 0.0008 0.9975; neighbours 6 O at 1.99–2.15 Å
Ni ×1 at 0.8538 0.8527 0.8489; neighbours 6 O at 1.99–2.13 Å
Ni ×1 at 0.4954 0.5023 0.5025; neighbours 6 O at 1.98–2.17 Å
P ×1 at 0.0700 0.7495 0.4430; neighbours 4 O at 1.52–1.57 Å
P ×1 at 0.4308 0.0563 0.7489; neighbours 4 O at 1.52–1.58 Å
P ×1 at 0.7495 0.4397 0.0582; neighbours 4 O at 1.50–1.57 Å
P ×1 at 0.2465 0.5435 0.9611; neighbours 4 O at 1.51–1.56 Å
P ×1 at 0.5619 0.9566 0.2469; neighbours 4 O at 1.51–1.56 Å
P ×1 at 0.9415 0.2476 0.5447; neighbours 4 O at 1.51–1.56 Å
O ×1 at 0.4447 0.9027 0.6888; neighbours 1 P at 1.52 Å, 1 Li at 2.04 Å, 1 Mn at 2.07 Å
O ×1 at 0.6851 0.4559 0.9052; neighbours 1 P at 1.51 Å, 1 Mn at 2.05 Å, 1 Li at 2.11 Å
O ×1 at 0.9094 0.6886 0.4618; neighbours 1 P at 1.52 Å, 1 Mn at 2.05 Å, 1 Li at 2.27 Å
O ×1 at 0.0806 0.9162 0.2491; neighbours 1 P at 1.57 Å, 1 Mn at 1.92 Å, 1 Ni at 2.14 Å
O ×1 at 0.0353 0.8081 0.6054; neighbours 1 P at 1.52 Å, 1 Ni at 2.02 Å, 1 Li at 2.07 Å
O ×1 at 0.2632 0.6002 0.4226; neighbours 1 P at 1.53 Å, 1 Ni at 1.98 Å, 1 Mn at 2.12 Å
O ×1 at 0.2399 0.0837 0.9005; neighbours 1 P at 1.53 Å, 1 Ni at 1.99 Å, 1 Mn at 2.11 Å
O ×1 at 0.4264 0.2503 0.5828; neighbours 1 P at 1.58 Å, 1 Mn at 1.93 Å, 1 Ni at 2.14 Å
O ×1 at 0.1547 0.3936 0.0205; neighbours 1 P at 1.51 Å, 1 Mn at 1.85 Å
O ×1 at 0.6006 0.4142 0.2590; neighbours 1 P at 1.57 Å, 1 Mn at 1.97 Å, 1 Li at 2.06 Å, 1 Ni at 2.17 Å
O ×1 at 0.0967 0.7406 0.9469; neighbours 1 P at 1.56 Å, 2 Li at 2.08–2.39 Å, 2 Ni at 2.13–2.15 Å
O ×1 at 0.3915 0.0410 0.1735; neighbours 1 P at 1.51 Å, 1 Mn at 1.89 Å
O ×1 at 0.6019 0.0196 0.8045; neighbours 1 P at 1.52 Å, 1 Ni at 2.00 Å, 1 Li at 2.33 Å
O ×1 at 0.9024 0.2411 0.0869; neighbours 1 P at 1.57 Å, 1 Mn at 1.97 Å, 1 Li at 2.09 Å, 1 Ni at 2.15 Å
O ×1 at 0.3893 0.5586 0.7629; neighbours 1 P at 1.54 Å, 1 Li at 2.12 Å, 1 Ni at 2.16 Å, 1 Mn at 2.29 Å
O ×1 at 0.8076 0.6049 0.0217; neighbours 1 P at 1.50 Å, 1 Ni at 1.99 Å, 1 Li at 2.21 Å
O ×1 at 0.5666 0.7552 0.3901; neighbours 1 P at 1.55 Å, 1 Ni at 2.10 Å, 1 Li at 2.15 Å, 1 Mn at 2.26 Å
O ×1 at 0.7536 0.9358 0.0863; neighbours 1 P at 1.56 Å, 2 Li at 2.08–2.45 Å, 2 Ni at 2.10 Å
O ×1 at 0.7462 0.3998 0.5756; neighbours 1 P at 1.55 Å, 1 Li at 2.07 Å, 1 Ni at 2.09 Å, 1 Mn at 2.25 Å
O ×1 at 0.9454 0.1733 0.4083; neighbours 1 P at 1.51 Å, 1 Li at 1.93 Å, 1 Mn at 2.11 Å
O ×1 at 0.9447 0.0949 0.7423; neighbours 1 P at 1.56 Å, 2 Ni at 2.11 Å, 2 Li at 2.17–2.46 Å
O ×1 at 0.1118 0.3206 0.4663; neighbours 1 P at 1.51 Å, 1 Mn at 1.90 Å
O ×1 at 0.3348 0.4973 0.1100; neighbours 1 P at 1.51 Å, 1 Mn at 1.86 Å
O ×1 at 0.5604 0.0892 0.3251; neighbours 1 P at 1.51 Å, 1 Li at 1.94 Å, 1 Mn at 2.15 Å
Volume 433.7 Å³ per formula unit, formation energy -91.66 eV per formula unit

Li4Ni3Mn2TiP6O24
Space group P1 (No. 1), 40 atoms in the conventional cell
Cell: a = 8.413 Å, b = 8.422 Å, c = 8.473 Å, α = 90.98 °, β = 119.04 °, γ = 119.18 °
Li ×1 at 0.8926 0.1452 0.6356; neighbours 5 O at 1.99–2.25 Å
Li ×1 at 0.1210 0.9302 0.3923; neighbours 4 O at 1.91–2.13 Å
Li ×1 at 0.4973 0.2661 0.0973; neighbours 4 O at 1.97–2.19 Å
Li ×1 at 0.8026 0.6117 0.7156; neighbours 4 O at 1.95–2.39 Å
Ti ×1 at 0.2935 0.8390 0.1501; neighbours 6 O at 1.81–2.11 Å
Mn ×1 at 0.9551 0.9833 0.9896; neighbours 6 O at 2.12–2.69 Å
Mn ×1 at 0.0157 0.5080 0.5020; neighbours 6 O at 2.12–2.32 Å
Ni ×1 at 0.7071 0.1565 0.8533; neighbours 6 O at 1.98–2.10 Å
Ni ×1 at 0.2904 0.3526 0.6509; neighbours 6 O at 2.03–2.22 Å
Ni ×1 at 0.7118 0.6417 0.3471; neighbours 6 O at 1.98–2.31 Å
P ×1 at 0.7942 0.5579 0.0323; neighbours 4 O at 1.50–1.60 Å
P ×1 at 0.2010 0.9628 0.7578; neighbours 4 O at 1.51–1.59 Å
P ×1 at 0.5232 0.2406 0.4598; neighbours 4 O at 1.51–1.57 Å
P ×1 at 0.4921 0.7418 0.5481; neighbours 4 O at 1.52–1.56 Å
P ×1 at 0.7985 0.0414 0.2508; neighbours 4 O at 1.51–1.55 Å
P ×1 at 0.2128 0.4368 0.9621; neighbours 4 O at 1.51–1.55 Å
O ×1 at 0.3604 0.2331 0.4977; neighbours 1 P at 1.53 Å, 1 Ni at 2.08 Å, 1 Li at 2.13 Å
O ×1 at 0.5989 0.5595 0.8853; neighbours 1 P at 1.51 Å, 1 Ni at 2.05 Å
O ×1 at 0.6354 0.8906 0.7463; neighbours 1 P at 1.53 Å, 1 Ni at 2.07 Å, 1 Mn at 2.15 Å
O ×1 at 0.1339 0.1026 0.7082; neighbours 1 P at 1.52 Å, 1 Li at 2.03 Å, 1 Ni at 2.09 Å
O ×1 at 0.3795 0.8157 0.3910; neighbours 1 P at 1.56 Å, 1 Ti at 1.86 Å
O ×1 at 0.2983 0.5553 0.5228; neighbours 1 P at 1.52 Å, 1 Ni at 2.03 Å, 1 Mn at 2.12 Å
O ×1 at 0.8502 0.1042 0.1061; neighbours 1 P at 1.51 Å, 1 Ni at 2.07 Å, 1 Mn at 2.12 Å
O ×1 at 0.9334 0.2150 0.4290; neighbours 1 P at 1.53 Å, 1 Li at 1.99 Å, 1 Mn at 2.20 Å, 1 Ni at 2.22 Å
O ×1 at 0.8184 0.4316 0.9317; neighbours 1 P at 1.50 Å, 1 Ni at 1.98 Å, 1 Li at 2.39 Å
O ×1 at 0.1810 0.4561 0.7712; neighbours 1 P at 1.53 Å, 1 Ni at 2.08 Å, 1 Mn at 2.21 Å, 1 Li at 2.25 Å
O ×1 at 0.0045 0.7748 0.1174; neighbours 1 P at 1.60 Å, 1 Ti at 2.08 Å, 1 Li at 2.13 Å, 1 Mn at 2.18 Å
O ×1 at 0.4496 0.0782 0.8731; neighbours 1 P at 1.51 Å, 1 Ni at 2.03 Å, 1 Li at 2.19 Å
O ×1 at 0.5543 0.9562 0.1717; neighbours 1 P at 1.55 Å, 1 Ti at 1.82 Å
O ×1 at 0.0160 0.2374 0.9159; neighbours 1 P at 1.53 Å, 1 Li at 2.02 Å, 1 Ni at 2.10 Å, 1 Mn at 2.13 Å
O ×1 at 0.7955 0.5087 0.2086; neighbours 1 P at 1.55 Å, 1 Li at 2.00 Å, 1 Ni at 2.16 Å, 1 Mn at 2.27 Å
O ×1 at 0.2144 0.6012 0.0483; neighbours 1 P at 1.55 Å, 1 Ti at 1.81 Å
O ×1 at 0.0856 0.7965 0.5770; neighbours 1 P at 1.55 Å, 1 Li at 2.00 Å, 1 Mn at 2.20 Å, 1 Ni at 2.31 Å
O ×1 at 0.1164 0.8656 0.8836; neighbours 1 P at 1.59 Å, 1 Li at 2.08 Å, 1 Ti at 2.11 Å, 1 Mn at 2.47 Å
O ×1 at 0.7031 0.4421 0.4812; neighbours 1 P at 1.56 Å, 1 Li at 1.95 Å, 1 Ni at 2.04 Å, 1 Mn at 2.32 Å
O ×1 at 0.6526 0.1709 0.5946; neighbours 1 P at 1.51 Å, 1 Li at 2.00 Å, 1 Ni at 2.03 Å
O ×1 at 0.8403 0.8867 0.2954; neighbours 1 P at 1.52 Å, 1 Li at 1.91 Å, 1 Ni at 1.98 Å
O ×1 at 0.3800 0.1127 0.2449; neighbours 1 P at 1.57 Å, 1 Li at 2.05 Å, 1 Ti at 2.05 Å, 1 Mn at 2.69 Å
O ×1 at 0.4199 0.4511 0.1069; neighbours 1 P at 1.51 Å, 1 Li at 1.97 Å, 1 Ni at 1.99 Å
O ×1 at 0.6468 0.7158 0.5244; neighbours 1 P at 1.52 Å, 1 Ni at 2.01 Å, 1 Li at 2.05 Å
Volume 432.2 Å³ per formula unit, formation energy -96.41 eV per formula unit

Li4Ni3Mn2VP6O24
Space group P1 (No. 1), 40 atoms in the conventional cell
Cell: a = 8.345 Å, b = 8.413 Å, c = 8.452 Å, α = 91.35 °, β = 118.84 °, γ = 118.92 °
Li ×1 at 0.8953 0.1473 0.6387; neighbours 5 O at 1.97–2.24 Å
Li ×1 at 0.1245 0.9268 0.3922; neighbours 4 O at 1.94–2.15 Å
Li ×1 at 0.4974 0.2669 0.0954; neighbours 4 O at 1.94–2.17 Å
Li ×1 at 0.8026 0.6112 0.7153; neighbours 4 O at 1.95–2.36 Å
Mn ×1 at 0.9571 0.9825 0.9861; neighbours 6 O at 2.12–2.66 Å
Mn ×1 at 0.0166 0.5093 0.5050; neighbours 6 O at 2.11–2.29 Å
V ×1 at 0.2976 0.8447 0.1525; neighbours 6 O at 1.75–2.12 Å
Ni ×1 at 0.2943 0.3564 0.6555; neighbours 6 O at 2.03–2.27 Å
Ni ×1 at 0.7065 0.1554 0.8514; neighbours 6 O at 1.98–2.08 Å
Ni ×1 at 0.7101 0.6398 0.3449; neighbours 6 O at 1.97–2.32 Å
P ×1 at 0.4891 0.7414 0.5447; neighbours 4 O at 1.52–1.55 Å
P ×1 at 0.7991 0.0407 0.2512; neighbours 4 O at 1.50–1.58 Å
P ×1 at 0.2124 0.4396 0.9661; neighbours 4 O at 1.51–1.54 Å
P ×1 at 0.7963 0.5587 0.0313; neighbours 4 O at 1.50–1.60 Å
P ×1 at 0.2009 0.9625 0.7581; neighbours 4 O at 1.51–1.58 Å
P ×1 at 0.5234 0.2404 0.4595; neighbours 4 O at 1.51–1.57 Å
O ×1 at 0.8394 0.8856 0.2950; neighbours 1 P at 1.51 Å, 1 Li at 1.94 Å, 1 Ni at 1.98 Å
O ×1 at 0.4206 0.4498 0.1047; neighbours 1 P at 1.51 Å, 1 Li at 1.94 Å, 1 Ni at 1.97 Å
O ×1 at 0.6453 0.7152 0.5211; neighbours 1 P at 1.52 Å, 1 Ni at 1.99 Å, 1 Li at 2.07 Å
O ×1 at 0.6349 0.8898 0.7450; neighbours 1 P at 1.53 Å, 1 Ni at 2.06 Å, 1 Mn at 2.15 Å
O ×1 at 0.3762 0.8176 0.3924; neighbours 1 P at 1.55 Å, 1 V at 1.86 Å
O ×1 at 0.2972 0.5543 0.5226; neighbours 1 P at 1.53 Å, 1 Ni at 2.03 Å, 1 Mn at 2.11 Å
O ×1 at 0.8469 0.1013 0.1046; neighbours 1 P at 1.50 Å, 1 Ni at 2.07 Å, 1 Mn at 2.14 Å
O ×1 at 0.9274 0.2129 0.4275; neighbours 1 P at 1.52 Å, 1 Li at 1.98 Å, 1 Mn at 2.20 Å, 1 Ni at 2.27 Å
O ×1 at 0.8123 0.4291 0.9238; neighbours 1 P at 1.50 Å, 1 Ni at 1.98 Å, 1 Li at 2.36 Å
O ×1 at 0.1801 0.4584 0.7737; neighbours 1 P at 1.54 Å, 1 Ni at 2.08 Å, 1 Mn at 2.20 Å, 1 Li at 2.24 Å
O ×1 at 0.0099 0.7746 0.1170; neighbours 1 P at 1.60 Å, 1 V at 2.03 Å, 1 Li at 2.12 Å, 1 Mn at 2.20 Å
O ×1 at 0.4509 0.0776 0.8759; neighbours 1 P at 1.51 Å, 1 Ni at 2.03 Å, 1 Li at 2.17 Å
O ×1 at 0.5483 0.9516 0.1707; neighbours 1 P at 1.58 Å, 1 V at 1.75 Å
O ×1 at 0.0161 0.2374 0.9173; neighbours 1 P at 1.54 Å, 1 Li at 2.01 Å, 1 Ni at 2.08 Å, 1 Mn at 2.12 Å
O ×1 at 0.7988 0.5096 0.2078; neighbours 1 P at 1.55 Å, 1 Li at 2.01 Å, 1 Ni at 2.16 Å, 1 Mn at 2.28 Å
O ×1 at 0.2144 0.5987 0.0594; neighbours 1 P at 1.53 Å, 1 V at 1.84 Å
O ×1 at 0.0873 0.7973 0.5766; neighbours 1 P at 1.55 Å, 1 Li at 1.98 Å, 1 Mn at 2.19 Å, 1 Ni at 2.32 Å
O ×1 at 0.1142 0.8641 0.8822; neighbours 1 P at 1.58 Å, 1 Li at 2.06 Å, 1 V at 2.12 Å, 1 Mn at 2.41 Å
O ×1 at 0.7028 0.4414 0.4796; neighbours 1 P at 1.56 Å, 1 Li at 1.95 Å, 1 Ni at 2.04 Å, 1 Mn at 2.29 Å
O ×1 at 0.6545 0.1715 0.5936; neighbours 1 P at 1.51 Å, 1 Li at 1.97 Å, 1 Ni at 2.03 Å
O ×1 at 0.3786 0.1122 0.2435; neighbours 1 P at 1.57 Å, 1 V at 2.01 Å, 1 Li at 2.07 Å, 1 Mn at 2.66 Å
O ×1 at 0.3603 0.2335 0.4986; neighbours 1 P at 1.52 Å, 1 Ni at 2.08 Å, 1 Li at 2.15 Å
O ×1 at 0.6032 0.5665 0.8879; neighbours 1 P at 1.51 Å, 1 Ni at 2.04 Å
O ×1 at 0.1345 0.1033 0.7086; neighbours 1 P at 1.52 Å, 1 Li at 2.01 Å, 1 Ni at 2.10 Å
Volume 428.6 Å³ per formula unit, formation energy -93.58 eV per formula unit